Crystal structures (calculated, ±0.05 eV per atom)

GeAs4Te7
Space group P1 (No. 1), 12 atoms in the conventional cell
Cell: a = 4.048 Å, b = 4.063 Å, c = 22.698 Å, α = 89.79 °, β = 89.86 °, γ = 60.54 °
Ge ×1; neighbours 6 Te at 2.80–3.04 Å
Te ×1; neighbours 3 As at 2.73–2.99 Å
Te ×1; neighbours 3 As at 2.71–2.95 Å
Te ×1; neighbours 3 As at 2.74–2.97 Å
Te ×1; neighbours 3 As at 2.73–2.94 Å
Te ×1; neighbours 3 Ge at 2.82–3.04 Å, 2 As at 2.82–3.06 Å
Te ×1; neighbours 3 Ge at 2.80–3.03 Å, 2 As at 2.86–3.00 Å
Te ×1; neighbours 5 As at 2.84–3.08 Å
As ×1; neighbours 5 Te at 2.73–2.96 Å
As ×1; neighbours 6 Te at 2.74–3.08 Å
As ×1; neighbours 5 Te at 2.71–3.00 Å
As ×1; neighbours 5 Te at 2.73–3.06 Å
Volume 325.0 Å³ per formula unit, formation energy -0.01 eV per formula unit

Ta3Pt
Space group Pm-3m (No. 221), 4 atoms in the conventional cell
Cell: a = 4.084 Å
Ta ×3; neighbours 14 Ta at 2.89–4.08 Å, 4 Pt at 2.89 Å
Pt ×1; neighbours 12 Ta at 2.89 Å
Volume 68.1 Å³ per formula unit, formation energy -1.03 eV per formula unit
Same arrangement of atoms: Gd3Al, Np3Tl, Ac3Au, Ho3Ga

Li2CuSnO4
Space group I-4m2 (No. 119), 16 atoms in the conventional cell
Cell: a = 4.068 Å, c = 9.189 Å
Li ×2; neighbours 6 O at 2.05–2.29 Å
Li ×2; neighbours 4 O at 2.03 Å
Cu ×2; neighbours 6 O at 2.05–2.31 Å
Sn ×2; neighbours 6 O at 2.03–2.05 Å
O ×4; neighbours 2 Sn at 2.03 Å, 3 Li at 2.03–2.29 Å, 1 Cu at 2.31 Å
O ×4; neighbours 2 Cu at 2.05 Å, 2 Li at 2.05 Å, 1 Sn at 2.05 Å
Volume 76.0 Å³ per formula unit, formation energy -14.23 eV per formula unit